## Relaxed crystal structure (computed, ±0.05 eV/atom)

MgTb4Ir
Space group F-43m (No. 216), 96 atoms in the conventional cell
Cell: a = 13.699 Å
Tb ×24 at 0.8115 0.5000 0.0000
Tb ×24 at 0.7500 0.0618 0.2500
Tb ×16 at 0.6539 0.3461 0.8461
Mg ×16 at 0.0795 0.0795 0.9205
Ir ×16 at 0.6406 0.1406 0.8594
Volume 160.7 Å³ per formula unit, formation energy -0.388 eV/atom
Same arrangement of atoms: MgSm4Rh, MgTm4Co, Dy4RhIn, MgPr4Ni